Relaxed crystal structure (computed, machine-learned potential, ±3 kJ/mol per atom)

LiFe4VO8
Space group C2/m (No. 12), 28 atoms in the conventional cell
Cell: a = 10.139 Å, b = 5.864 Å, c = 5.841 Å, β = 124.94 °
Li ×2 at 0.0000 0.5000 0.0000; neighbours 6 O at 2.07 Å
V ×2 at 0.0000 0.5000 0.5000; neighbours 6 O at 1.97–2.05 Å
Fe ×4 at 0.3781 0.5000 0.6183; neighbours 4 O at 1.87–1.91 Å
Fe ×4 at 0.2500 0.2500 0.0000; neighbours 6 O at 1.99–2.03 Å
O ×4 at 0.7538 0.5000 0.2453; neighbours 3 Fe at 1.91–2.03 Å, 1 V at 2.05 Å
O ×4 at 0.7512 0.5000 0.7715; neighbours 3 Fe at 1.87–1.99 Å, 1 Li at 2.07 Å
O ×8 at 0.9912 0.2626 0.2533; neighbours 2 Fe at 1.88–2.01 Å, 1 V at 1.97 Å, 1 Li at 2.07 Å
Volume 142.3 Å³ per formula unit, formation energy -2634 kJ/mol